# MgPrSn polymorphs (calculated, ±1.9 kJ/mol)

a) I4/mmm, 80.4 Å³ per formula unit, relative energy 0.0 kJ/mol; a = 4.464 Å, c = 16.136 Å
   Pr (0.000, 0.000, 0.665): 5 Sn at 3.20–3.27 Å, 4 Mg at 3.48 Å, 8 Pr at 4.18–4.46 Å
   Mg (0.000, 0.500, 0.500): 4 Sn at 3.08 Å, 4 Mg at 3.16 Å, 4 Pr at 3.48 Å
   Sn (0.000, 0.000, 0.868): 4 Mg at 3.08 Å, 5 Pr at 3.20–3.27 Å
b) Pnma, 79.1 Å³ per formula unit, relative energy 4.3 kJ/mol; a = 7.661 Å, b = 4.592 Å, c = 8.994 Å
   Pr (0.020, 0.750, 0.317): 5 Sn at 3.26–3.35 Å, 6 Mg at 3.48–3.61 Å, 6 Pr at 4.02–4.59 Å
   Mg (0.155, 0.750, 0.933): 4 Sn at 2.87–3.01 Å, 6 Pr at 3.48–3.61 Å, 2 Mg at 3.52 Å
   Sn (0.271, 0.750, 0.613): 4 Mg at 2.87–3.01 Å, 5 Pr at 3.26–3.35 Å

* * *

# Sr2PrSnO6 polymorphs (±1.5 kcal/mol)

1) Pn-3, 144.3 Å³ per formula unit, energy above the lowest 0.0 kcal/mol; a = 8.327 Å; origin choice 2
   Sr (0.250, 0.250, 0.250): 12 O at 2.94 Å
   Sr (0.750, 0.750, 0.250): 12 O at 2.54–3.35 Å
   Pr (0.500, 0.500, 0.500): 6 O at 2.19 Å
   Sn (0.000, 0.000, 0.000): 6 O at 2.05 Å
   O (0.968, 0.037, 0.242): 1 Sn at 2.05 Å, 1 Pr at 2.19 Å, 4 Sr at 2.54–3.35 Å
2) Fm-3m, 147.3 Å³ per formula unit, energy above the lowest 10.8 kcal/mol; a = 8.383 Å
   Sr (0.250, 0.750, 0.250): 12 O at 2.96 Å
   Pr (0.500, 0.500, 0.500): 6 O at 2.16 Å
   Sn (0.000, 0.000, 0.000): 6 O at 2.03 Å
   O (0.258, 0.500, 0.000): 1 Sn at 2.03 Å, 1 Pr at 2.16 Å, 4 Sr at 2.96 Å